# Crystal structures (calculated, ±5 kJ/mol per atom)

### H6NO2F
Space group Pnma (No. 62), 40 atoms in the conventional cell
Cell: a = 7.840 Å, b = 9.120 Å, c = 4.381 Å
H ×8 at 0.5227 0.0946 0.2750; neighbours 1 O at 1.00 Å
H ×4 at 0.2812 0.7500 0.0870; neighbours 1 N at 1.04 Å
H ×4 at 0.2705 0.7500 0.4718; neighbours 1 N at 1.03 Å
H ×8 at 0.3759 0.1583 0.7646; neighbours 1 N at 1.03 Å
N ×4 at 0.3001 0.2500 0.7733; neighbours 4 H at 1.03 Å
O ×8 at 0.9766 0.9974 0.1619; neighbours 1 H at 1.00 Å, 1 O at 1.47 Å
F ×4 at 0.0940 0.2500 0.2818
Volume 78.3 Å³ per formula unit, formation energy -772 kJ/mol

### NaGaTiSiS2O12
Space group Cc (No. 9), 216 atoms in the conventional cell
Cell: a = 14.715 Å, b = 8.467 Å, c = 21.760 Å, β = 90.14 °
Na ×4 at 0.0043 0.0084 0.4991; neighbours 6 O at 2.29–2.62 Å
Na ×4 at 0.1692 0.5057 0.1647; neighbours 6 O at 2.26–2.58 Å
Na ×4 at 0.3378 0.0005 0.8297; neighbours 6 O at 2.34–2.54 Å
Ti ×4 at 0.0083 0.0100 0.6450; neighbours 6 O at 1.74–2.14 Å
Ti ×4 at 0.1531 0.4987 0.3105; neighbours 6 O at 1.74–2.16 Å
Ti ×4 at 0.3306 0.0052 0.9760; neighbours 6 O at 1.79–2.03 Å
Ga ×4 at 0.4936 0.4933 0.3555; neighbours 6 O at 1.80–2.18 Å
Ga ×4 at 0.1610 0.5256 0.0210; neighbours 6 O at 1.79–2.11 Å
Ga ×4 at 0.3404 0.0042 0.6858; neighbours 6 O at 1.78–2.18 Å
Si ×4 at 0.4940 0.7896 0.7519; neighbours 4 O at 1.58–1.66 Å
Si ×4 at 0.0172 0.3399 0.4178; neighbours 4 O at 1.57–1.67 Å
Si ×4 at 0.1951 0.8540 0.0866; neighbours 4 O at 1.58–1.66 Å
S ×4 at 0.3548 0.3574 0.7513; neighbours 4 O at 1.46 Å
S ×4 at 0.1451 0.8583 0.7513; neighbours 4 O at 1.45–1.49 Å
S ×4 at 0.1655 0.7789 0.4169; neighbours 4 O at 1.45–1.48 Å
S ×4 at 0.3094 0.3516 0.4190; neighbours 4 O at 1.45–1.49 Å
S ×4 at 0.3323 0.2959 0.0809; neighbours 4 O at 1.45–1.48 Å
S ×4 at 0.4806 0.8573 0.0819; neighbours 4 O at 1.46 Å
O ×4 at 0.0165 0.1770 0.6915; neighbours 1 Si at 1.66 Å, 1 Ti at 1.74 Å
O ×4 at 0.4005 0.4277 0.6983; neighbours 1 S at 1.46 Å, 1 Ti at 2.09 Å
O ×4 at 0.0881 0.8681 0.6953; neighbours 1 S at 1.48 Å, 1 Ti at 2.00 Å
O ×4 at 0.4893 0.3125 0.3124; neighbours 1 Si at 1.58 Å, 1 Ga at 1.80 Å
O ×4 at 0.0952 0.0948 0.3057; neighbours 1 S at 1.45 Å, 1 Ga at 2.04 Å
O ×4 at 0.3982 0.6034 0.3097; neighbours 1 S at 1.46 Å, 1 Ga at 1.96 Å
O ×4 at 0.1724 0.6969 0.3574; neighbours 1 S at 1.47 Å, 1 Ti at 1.98 Å
O ×4 at 0.0692 0.4172 0.3567; neighbours 1 Si at 1.67 Å, 1 Ti at 1.74 Å
O ×4 at 0.2574 0.4044 0.3660; neighbours 1 S at 1.45 Å, 1 Ti at 2.11 Å
O ×4 at 0.1718 0.3286 0.9684; neighbours 1 S at 1.45 Å, 1 Ga at 2.03 Å
O ×4 at 0.2701 0.6018 0.9777; neighbours 1 S at 1.46 Å, 1 Ga at 1.97 Å
O ×4 at 0.0742 0.6218 0.9772; neighbours 1 Si at 1.57 Å, 1 Ga at 1.79 Å
O ×4 at 0.3436 0.2045 0.0235; neighbours 1 S at 1.48 Å, 1 Ti at 1.99 Å
O ×4 at 0.2430 0.9272 0.0243; neighbours 1 Si at 1.65 Å, 1 Ti at 1.79 Å
O ×4 at 0.4287 0.9042 0.0270; neighbours 1 S at 1.47 Å, 1 Ti at 2.01 Å
O ×4 at 0.3214 0.8041 0.6344; neighbours 1 S at 1.45 Å, 1 Ga at 2.05 Å
O ×4 at 0.4508 0.0566 0.6368; neighbours 1 S at 1.47 Å, 1 Ga at 2.00 Å
O ×4 at 0.2594 0.1167 0.6435; neighbours 1 Si at 1.58 Å, 1 Ga at 1.78 Å
O ×4 at 0.4164 0.6084 0.5859; neighbours 1 S at 1.48 Å, 1 Ti at 2.04 Å, 1 Na at 2.44 Å
O ×4 at 0.4691 0.3136 0.5893; neighbours 1 S at 1.47 Å, 1 Ti at 2.14 Å, 1 Na at 2.62 Å
O ×4 at 0.0981 0.0456 0.5911; neighbours 1 Si at 1.66 Å, 1 Ti at 1.80 Å, 1 Na at 2.45 Å
O ×4 at 0.0819 0.8701 0.4200; neighbours 1 S at 1.45 Å, 1 Ga at 2.18 Å, 1 Na at 2.38 Å
O ×4 at 0.0081 0.1537 0.4103; neighbours 1 Si at 1.59 Å, 1 Ga at 1.82 Å, 1 Na at 2.29 Å
O ×4 at 0.4018 0.4147 0.4182; neighbours 1 S at 1.46 Å, 1 Ga at 2.04 Å, 1 Na at 2.45 Å
O ×4 at 0.0826 0.5921 0.2534; neighbours 1 Si at 1.64 Å, 1 Ti at 1.80 Å, 1 Na at 2.43 Å
O ×4 at 0.1711 0.3111 0.2555; neighbours 1 S at 1.49 Å, 1 Ti at 2.01 Å, 1 Na at 2.57 Å
O ×4 at 0.2609 0.5839 0.2518; neighbours 1 S at 1.47 Å, 1 Ti at 2.16 Å, 1 Na at 2.42 Å
O ×4 at 0.2540 0.3996 0.0766; neighbours 1 S at 1.45 Å, 1 Ga at 2.11 Å, 1 Na at 2.46 Å
O ×4 at 0.1718 0.6709 0.0831; neighbours 1 Si at 1.59 Å, 1 Ga at 1.83 Å, 1 Na at 2.26 Å
O ×4 at 0.0775 0.3917 0.0740; neighbours 1 S at 1.46 Å, 1 Ga at 2.03 Å, 1 Na at 2.58 Å
O ×4 at 0.2446 0.1127 0.9178; neighbours 1 S at 1.48 Å, 1 Ti at 2.01 Å, 1 Na at 2.54 Å
O ×4 at 0.3146 0.8235 0.9159; neighbours 1 S at 1.49 Å, 1 Ti at 2.03 Å, 1 Na at 2.43 Å
O ×4 at 0.4191 0.0722 0.9202; neighbours 1 Si at 1.63 Å, 1 Ti at 1.87 Å, 1 Na at 2.38 Å
O ×4 at 0.4032 0.8884 0.7422; neighbours 1 Si at 1.59 Å, 1 Ga at 1.82 Å, 1 Na at 2.34 Å
O ×4 at 0.3570 0.1843 0.7472; neighbours 1 S at 1.47 Å, 1 Ga at 2.04 Å, 1 Na at 2.39 Å
O ×4 at 0.2270 0.9525 0.7465; neighbours 1 S at 1.45 Å, 1 Ga at 2.18 Å, 1 Na at 2.47 Å
Volume 225.9 Å³ per formula unit, formation energy -3921 kJ/mol

### Ba6Tb2Ga4O15
Space group P2/c (No. 13), 54 atoms in the conventional cell
Cell: a = 7.954 Å, b = 5.956 Å, c = 18.425 Å, β = 91.25 °
Ba ×4 at 0.4993 0.7551 0.5786; neighbours 10 O at 2.51–3.24 Å
Ba ×4 at 0.0268 0.7514 0.5906; neighbours 10 O at 2.71–3.57 Å
Ba ×2 at 0.0000 0.7178 0.2500; neighbours 10 O at 2.63–3.61 Å
Ba ×2 at 0.5000 0.6681 0.2500; neighbours 8 O at 2.67–2.98 Å
Tb ×4 at 0.2463 0.7479 0.4097; neighbours 6 O at 2.22–2.37 Å
Ga ×4 at 0.2451 0.7451 0.0590; neighbours 4 O at 1.85–1.87 Å
Ga ×4 at 0.2293 0.7766 0.7654; neighbours 4 O at 1.80–1.86 Å
O ×2 at 0.0000 0.1968 0.2500; neighbours 2 Ga at 1.85 Å, 4 Ba at 2.85–3.10 Å
O ×4 at 0.2327 0.5144 0.5037; neighbours 1 Ga at 1.85 Å, 1 Tb at 2.23 Å, 4 Ba at 2.71–3.10 Å
O ×4 at 0.0485 0.7673 0.1101; neighbours 1 Ga at 1.85 Å, 1 Tb at 2.37 Å, 3 Ba at 2.63–3.11 Å
O ×4 at 0.2319 0.0181 0.4922; neighbours 1 Ga at 1.87 Å, 1 Tb at 2.22 Å, 4 Ba at 2.87–3.06 Å
O ×4 at 0.3095 0.3327 0.1817; neighbours 1 Ga at 1.80 Å, 4 Ba at 2.51–3.61 Å
O ×4 at 0.2492 0.4434 0.3370; neighbours 1 Ga at 1.86 Å, 1 Tb at 2.26 Å, 4 Ba at 2.77–3.01 Å
O ×4 at 0.2779 0.9517 0.3067; neighbours 1 Ga at 1.83 Å, 1 Tb at 2.27 Å, 4 Ba at 2.67–3.57 Å
O ×4 at 0.4665 0.7573 0.0911; neighbours 1 Ga at 1.85 Å, 1 Tb at 2.29 Å, 4 Ba at 2.93–3.15 Å
Volume 436.4 Å³ per formula unit, formation energy -7809 kJ/mol

### TiMnIr2
Space group Fm-3m (No. 225), 16 atoms in the conventional cell
Cell: a = 6.131 Å
Ti ×4 at 0.0000 0.0000 0.0000; neighbours 8 Ir at 2.65 Å, 6 Mn at 3.07 Å
Mn ×4 at 0.0000 0.0000 0.5000; neighbours 8 Ir at 2.65 Å, 6 Ti at 3.07 Å
Ir ×8 at 0.7500 0.7500 0.2500; neighbours 4 Mn at 2.65 Å, 4 Ti at 2.65 Å, 6 Ir at 3.07 Å
Volume 57.6 Å³ per formula unit, formation energy -246 kJ/mol

### Hf3Cr2Ga4
Space group Pnma (No. 62), 72 atoms in the conventional cell
Cell: a = 16.636 Å, b = 5.270 Å, c = 13.461 Å
Hf ×4 at 0.4643 0.2500 0.8541; neighbours 8 Ga at 2.71–3.49 Å, 4 Cr at 3.19–3.36 Å, 5 Hf at 3.28–3.66 Å
Hf ×4 at 0.4332 0.2500 0.4689; neighbours 8 Ga at 2.90–3.08 Å, 2 Cr at 2.90 Å, 7 Hf at 3.20–4.01 Å
Hf ×4 at 0.4414 0.2500 0.2314; neighbours 8 Ga at 2.73–3.27 Å, 4 Cr at 2.83–3.05 Å, 4 Hf at 3.20–3.56 Å
Hf ×4 at 0.6745 0.2500 0.4729; neighbours 7 Ga at 2.69–2.93 Å, 4 Cr at 2.93–3.53 Å, 6 Hf at 3.28–4.01 Å
Hf ×4 at 0.1514 0.2500 0.3183; neighbours 7 Ga at 2.83–2.91 Å, 4 Cr at 2.97–3.34 Å, 6 Hf at 3.30–3.94 Å
Hf ×4 at 0.2907 0.2500 0.6871; neighbours 7 Ga at 2.75–2.90 Å, 4 Cr at 3.05–3.64 Å, 6 Hf at 3.32–3.77 Å
Cr ×8 at 0.8730 0.0182 0.4585; neighbours 2 Cr at 2.44–2.83 Å, 6 Ga at 2.54–2.70 Å, 6 Hf at 3.05–3.64 Å
Cr ×8 at 0.3138 0.0244 0.3387; neighbours 2 Cr at 2.38–2.89 Å, 5 Ga at 2.53–2.58 Å, 5 Hf at 2.83–3.05 Å
Ga ×4 at 0.5620 0.2500 0.6244; neighbours 3 Ga at 2.56–2.61 Å, 2 Cr at 2.57 Å, 7 Hf at 2.77–3.49 Å
Ga ×4 at 0.0177 0.2500 0.4484; neighbours 4 Cr at 2.62–2.70 Å, 5 Hf at 2.73–2.94 Å, 2 Ga at 3.04 Å
Ga ×4 at 0.8047 0.2500 0.6069; neighbours 4 Cr at 2.55–2.60 Å, 5 Hf at 2.71–2.91 Å
Ga ×4 at 0.1254 0.2500 0.6986; neighbours 4 Cr at 2.54–2.58 Å, 1 Ga at 2.61 Å, 4 Hf at 2.75–2.89 Å
Ga ×4 at 0.7810 0.2500 0.3228; neighbours 4 Cr at 2.54–2.68 Å, 5 Hf at 2.69–2.90 Å
Ga ×4 at 0.2549 0.2500 0.4879; neighbours 4 Cr at 2.53–2.65 Å, 5 Hf at 2.75–2.98 Å
Ga ×8 at 0.4343 0.9929 0.6593; neighbours 3 Ga at 2.56–2.71 Å, 7 Hf at 2.77–3.08 Å
Volume 147.5 Å³ per formula unit, formation energy -383 kJ/mol

### Zr2Cl5
Space group Ia-3d (No. 230), 336 atoms in the conventional cell
Cell: a = 21.259 Å
Zr ×96 at 0.6873 0.1668 0.2151; neighbours 5 Cl at 2.51–2.57 Å
Cl ×96 at 0.5929 0.3016 0.7789; neighbours 2 Zr at 2.51 Å
Cl ×96 at 0.5197 0.6095 0.3766; neighbours 2 Zr at 2.51 Å
Cl ×48 at 0.1811 0.8750 0.5689; neighbours 2 Zr at 2.57 Å
Volume 200.2 Å³ per formula unit, formation energy -1257 kJ/mol

### LaP5O14
Space group P2_1/c (No. 14), 80 atoms in the conventional cell
Cell: a = 8.766 Å, b = 9.076 Å, c = 13.093 Å, β = 90.79 °
La ×4 at 0.2227 0.6905 0.5018; neighbours 8 O at 2.45–2.54 Å
P ×4 at 0.2791 0.0528 0.3380; neighbours 4 O at 1.46–1.56 Å
P ×4 at 0.5088 0.0028 0.1773; neighbours 4 O at 1.47–1.62 Å
P ×4 at 0.0113 0.4910 0.7081; neighbours 4 O at 1.47–1.61 Å
P ×4 at 0.2520 0.4517 0.1639; neighbours 4 O at 1.46–1.56 Å
P ×4 at 0.1885 0.2521 0.4996; neighbours 4 O at 1.47–1.62 Å
O ×4 at 0.4250 0.6217 0.3842; neighbours 1 P at 1.47 Å, 1 La at 2.45 Å
O ×4 at 0.0864 0.8870 0.1548; neighbours 1 P at 1.47 Å, 1 La at 2.45 Å
O ×4 at 0.9177 0.1198 0.1543; neighbours 1 P at 1.47 Å, 1 La at 2.46 Å
O ×4 at 0.2999 0.3172 0.9149; neighbours 2 P at 1.56–1.62 Å
O ×4 at 0.7895 0.5874 0.5021; neighbours 1 P at 1.47 Å, 1 La at 2.52 Å
O ×4 at 0.6430 0.9212 0.2419; neighbours 2 P at 1.55–1.62 Å
O ×4 at 0.9639 0.8165 0.5089; neighbours 1 P at 1.48 Å, 1 La at 2.54 Å
O ×4 at 0.2844 0.5870 0.1078; neighbours 1 P at 1.46 Å, 1 La at 2.51 Å
O ×4 at 0.0857 0.0644 0.7020; neighbours 2 P at 1.55–1.61 Å
O ×4 at 0.4181 0.0823 0.2684; neighbours 2 P at 1.56–1.61 Å
O ×4 at 0.8643 0.6006 0.2262; neighbours 2 P at 1.56–1.61 Å
O ×4 at 0.7291 0.0936 0.6166; neighbours 1 P at 1.46 Å, 1 La at 2.54 Å
O ×4 at 0.5839 0.1147 0.8693; neighbours 1 P at 1.47 Å, 1 La at 2.47 Å
O ×4 at 0.7255 0.6933 0.8983; neighbours 2 P at 1.56–1.62 Å
Volume 260.4 Å³ per formula unit, formation energy -5158 kJ/mol

### NaAlTe2
Space group I-4m2 (No. 119), 8 atoms in the conventional cell
Cell: a = 4.070 Å, c = 14.266 Å
Na ×2 at 0.0000 0.0000 0.0000; neighbours 8 Te at 3.47 Å, 4 Na at 4.07 Å
Al ×2 at 0.5000 0.0000 0.7500; neighbours 4 Te at 2.61 Å
Te ×4 at 0.5000 0.5000 0.8647; neighbours 2 Al at 2.61 Å, 4 Na at 3.47 Å
Volume 118.2 Å³ per formula unit, formation energy -297 kJ/mol